Crystal structure (calculated, from a machine-learned potential, ±0.7 kcal/mol per atom)

### Lu2Mn2O7
Space group Fd-3m (No. 227), 88 atoms in the conventional cell, origin choice 2
Cell: a = 9.781 Å
Lu ×16 at 0.5000 0.0000 0.0000
Mn ×16 at 0.5000 0.0000 0.5000
O ×8 at 0.8750 0.3750 0.8750
O ×48 at 0.3750 0.8750 0.1695
Volume 117.0 Å³ per formula unit, formation energy -736 kcal/mol